# Mixtures of solids and their lowest-energy products at 0 K (calculated)

Na2Se + U: no products of lower energy found
ThBr4 + 2 Dy ⟶ Th + 2 DyBr2   -182 ± 13 kJ/mol
Cr2Se3 + Pm2Se3: no products of lower energy found
SnCl4 + Pt: no products of lower energy found
6 ZrO2 + 5 Hf ⟶ 5 HfO2 + 2 Zr3O   -197 ± 40 kJ/mol
Be3N2 + LaN: no products of lower energy found
NdBr3 + CeBr3: no products of lower energy found
ReCl4 + Au: no products of lower energy found
UN2 + Ce ⟶ CeUN2   -219 ± 30 kJ/mol
3 BaO + V2O5 ⟶ Ba3V2O8   -659 ± 20 kJ/mol

* * *

# Solid-state reactions, energies at 0 K

Na2Se + BaBr2 → 2 NaBr + BaSe   -0.60 ± 0.18 eV
3 CdO + 2 GaF3 → 3 CdF2 + Ga2O3   -1.81 ± 0.2 eV
3 AgBr + ScF3 → 3 AgF + ScBr3   6.33 ± 0.07 eV
Zn3N2 + 3 CdS → 3 ZnS + Cd3N2   1.13 ± 0.4 eV
4 NaF + HfCl4 → 4 NaCl + HfF4   -2.94 ± 0.09 eV
3 CaO + Y2Te3 → 3 CaTe + Y2O3   -3.14 ± 0.3 eV
3 CaI2 + Sc2Te3 → 3 CaTe + 2 ScI3   2.11 ± 0.4 eV
Na2O + BeSe → Na2Se + BeO   -3.74 ± 0.15 eV

* * *

# Mixtures of solids and their lowest-energy products at 0 K

Na2Se + Hf: no products of lower energy found
5 Re2O7 + 14 V = 5 Re + 3 V3O5 + 5 VReO4   -55.67 ± 0.8 eV
2 CeSe2 + 2 ZrSe2 = ZrSe3 + Ce2ZrSe5   -0.24 ± 0.4 eV
In2Se3 + Ho2Se3: no products of lower energy found
4 NH3 + Zn3N2 = 3 ZnH4N2   -1.99 ± 0.7 eV
ZnF2 + GaF3: no products of lower energy found

* * *

# Median bond lengths in relaxed crystals

| bond | neighbours | average length, median (Å) | average length, middle 80% (Å) | crystals | example |
| --- | --- | --- | --- | --- | --- |
| Na(I)–Se | 4 | 2.92 | 2.89–2.93 | 5 | Na2Se |
| Na(I)–Se | 6 | 3.03 | 3.00–3.10 | 11 | NaYSe2 |

* * *

# Mixtures of solids and their lowest-energy products at 0 K

Na2Se + Pr -> 2 Na + PrSe   -12 ± 4 kcal/mol
2 Co2S3 + 5 Rb2S -> Rb2S3 + 4 Rb2CoS2   -51 ± 13 kcal/mol
MnBr2 + Nb: no products of lower energy found
FeCl3 + LiCl: no products of lower energy found
PtS2 + Lu2S3: no products of lower energy found
ZnTe + Pb: no products of lower energy found

* * *

# Relaxed crystal structures (±0.05 eV/atom)

NaSe2O6
Space group Pc (No. 7), 18 atoms in the conventional cell
Cell: a = 5.569 Å, b = 5.126 Å, c = 10.152 Å, β = 105.46 °
Na ×2 at 0.0298 0.1163 0.5338; neighbours 5 O at 2.28–2.48 Å
Se ×2 at 0.3440 0.5342 0.3141; neighbours 3 O at 1.62–1.79 Å
Se ×2 at 0.6475 0.1277 0.1988; neighbours 4 O at 1.60–1.80 Å
O ×2 at 0.3452 0.3341 0.4388; neighbours 1 Se at 1.63 Å, 1 Na at 2.48 Å
O ×2 at 0.6162 0.4523 0.2601; neighbours 2 Se at 1.79 Å
O ×2 at 0.1084 0.5070 0.1802; neighbours 1 Se at 1.62 Å, 1 Na at 2.40 Å
O ×2 at 0.8877 0.0124 0.3079; neighbours 1 Se at 1.60 Å, 1 Na at 2.28 Å
O ×2 at 0.3854 0.9943 0.2013; neighbours 1 Se at 1.62 Å, 1 Na at 2.31 Å
O ×2 at 0.6869 0.1611 0.0484; neighbours 1 Se at 1.61 Å, 1 Na at 2.42 Å
Volume 139.7 Å³ per formula unit, formation energy −0.844 eV/atom

Ti4NiSi4
Space group Pnma (No. 62), 72 atoms in the conventional cell
Cell: a = 15.570 Å, b = 5.069 Å, c = 12.751 Å
Ti ×4 at 0.9451 0.2500 0.9703; neighbours 8 Si at 2.62–2.79 Å, 2 Ni at 2.90 Å, 7 Ti at 2.99–3.64 Å
Ti ×4 at 0.5369 0.7500 0.8497; neighbours 7 Si at 2.54–2.83 Å, 9 Ti at 3.10–3.46 Å
Ti ×4 at 0.2099 0.7500 0.8212; neighbours 7 Si at 2.55–2.78 Å, 2 Ni at 2.93 Å, 8 Ti at 3.11–3.59 Å
Ti ×4 at 0.3520 0.7500 0.1825; neighbours 7 Si at 2.64–2.82 Å, 2 Ni at 2.91 Å, 8 Ti at 3.10–3.54 Å
Ti ×4 at 0.5536 0.7500 0.2357; neighbours 8 Si at 2.53–3.21 Å, 2 Ni at 2.75 Å, 6 Ti at 2.99–3.21 Å
Ti ×4 at 0.1786 0.2500 0.9580; neighbours 7 Si at 2.51–2.78 Å, 2 Ni at 2.87 Å, 8 Ti at 3.11–3.64 Å
Ti ×8 at 0.8655 0.4971 0.5422; neighbours 6 Si at 2.50–2.63 Å, 8 Ti at 2.51–3.27 Å
Si ×4 at 0.9324 0.7500 0.8886; neighbours 2 Ni at 2.31 Å, 3 Si at 2.42–2.51 Å, 6 Ti at 2.61–3.21 Å
Si ×4 at 0.2704 0.2500 0.5195; neighbours 2 Ni at 2.29 Å, 7 Ti at 2.55–2.82 Å
Si ×4 at 0.1205 0.2500 0.2902; neighbours 2 Ni at 2.33 Å, 1 Si at 2.42 Å, 6 Ti at 2.50–2.76 Å
Si ×4 at 0.8022 0.2500 0.3843; neighbours 2 Ni at 2.30 Å, 7 Ti at 2.54–2.78 Å
Si ×4 at 0.4860 0.7500 0.0548; neighbours 9 Ti at 2.53–2.83 Å
Si ×4 at 0.7831 0.2500 0.6920; neighbours 2 Ni at 2.33 Å, 7 Ti at 2.51–2.78 Å
Si ×8 at 0.5651 0.4954 0.6599; neighbours 3 Si at 2.49–2.58 Å, 7 Ti at 2.60–2.79 Å
Ni ×8 at 0.6848 0.9981 0.3405; neighbours 5 Si at 2.29–2.33 Å, 2 Ni at 2.51–2.55 Å, 5 Ti at 2.75–2.93 Å
Volume 125.8 Å³ per formula unit, formation energy −0.747 eV/atom

Ta7S12
Space group C2/m (No. 12), 38 atoms in the conventional cell
Cell: a = 5.711 Å, b = 9.891 Å, c = 12.394 Å, β = 98.85 °
Ta ×4 at 0.9147 0.0000 0.2443; neighbours 6 S at 2.45–2.51 Å
Ta ×8 at 0.4152 0.1666 0.2459; neighbours 6 S at 2.46–2.48 Å
Ta ×2 at 0.0000 0.0000 0.5000; neighbours 6 S at 2.44 Å
S ×4 at 0.7058 0.0000 0.6236; neighbours 4 Ta at 2.44–2.51 Å
S ×8 at 0.2091 0.1677 0.6236; neighbours 4 Ta at 2.44–2.51 Å
S ×4 at 0.7925 0.0000 0.8813; neighbours 3 Ta at 2.45 Å
S ×8 at 0.2947 0.1674 0.8813; neighbours 3 Ta at 2.45 Å
Volume 345.9 Å³ per formula unit, formation energy −1.223 eV/atom